## Relaxed crystal structures (calculated, ±0.03 eV per atom)

LiV2O2F3
Space group Cc (No. 9), 32 atoms in the conventional cell
Cell: a = 10.406 Å, b = 5.011 Å, c = 7.007 Å, β = 111.06 °
Li ×4 at 0.9782 0.6131 0.0218; neighbours 3 F at 1.77–1.88 Å, 1 O at 2.04 Å
V ×4 at 0.8046 0.9885 0.1211; neighbours 3 O at 1.92–2.00 Å, 3 F at 2.02–2.06 Å
V ×4 at 0.6962 0.4941 0.3727; neighbours 3 O at 1.91–1.98 Å, 3 F at 2.01–2.04 Å
O ×4 at 0.8055 0.1755 0.3621; neighbours 3 V at 1.93–2.00 Å, 1 Li at 2.04 Å
O ×4 at 0.7097 0.6657 0.1376; neighbours 3 V at 1.91–1.98 Å
F ×4 at 0.5033 0.6518 0.7405; neighbours 1 Li at 1.88 Å, 2 V at 2.02–2.06 Å
F ×4 at 0.8775 0.6778 0.5350; neighbours 1 Li at 1.82 Å, 2 V at 2.02–2.04 Å
F ×4 at 0.6243 0.1696 0.9536; neighbours 1 Li at 1.77 Å, 2 V at 2.01–2.03 Å
Volume 85.2 Å³ per formula unit, formation energy -22.99 eV per formula unit

LiV3O4F2
Space group Pnma (No. 62), 40 atoms in the conventional cell
Cell: a = 10.000 Å, b = 8.488 Å, c = 4.800 Å
Li ×4 at 0.2801 0.7500 0.9561; neighbours 4 O at 1.76–1.93 Å
V ×4 at 0.3988 0.2500 0.0333; neighbours 4 O at 1.95–2.01 Å, 2 F at 2.10 Å
V ×8 at 0.1420 0.4239 0.0143; neighbours 4 O at 1.94–2.00 Å, 2 F at 2.08–2.10 Å
O ×4 at 0.4399 0.7500 0.7382; neighbours 1 Li at 1.91 Å, 3 V at 1.95–2.00 Å
O ×8 at 0.1991 0.9180 0.7454; neighbours 1 Li at 1.93 Å, 3 V at 1.94–2.01 Å
O ×4 at 0.2322 0.2500 0.8217; neighbours 1 Li at 1.76 Å, 3 V at 1.95 Å
F ×8 at 0.9692 0.4108 0.7655; neighbours 3 V at 2.08–2.10 Å
Volume 101.8 Å³ per formula unit, formation energy -26.86 eV per formula unit

Li2V2OF6
Space group P1 (No. 1), 22 atoms in the conventional cell
Cell: a = 5.196 Å, b = 6.653 Å, c = 8.365 Å, α = 70.96 °, β = 76.17 °, γ = 84.42 °
Li ×1 at 0.3420 0.7570 0.9052; neighbours 4 F at 1.83–1.87 Å
Li ×1 at 0.8621 0.9812 0.7548; neighbours 4 F at 1.81–1.93 Å
Li ×1 at 0.1331 0.0193 0.2517; neighbours 4 F at 1.79–1.90 Å
Li ×1 at 0.6691 0.2494 0.0834; neighbours 3 F at 1.86–1.94 Å, 1 O at 1.91 Å
V ×1 at 0.2646 0.2865 0.8199; neighbours 1 O at 1.83 Å, 5 F at 1.92–2.06 Å
V ×1 at 0.8158 0.5206 0.6691; neighbours 4 F at 1.86–2.08 Å, 2 O at 1.88–2.04 Å
V ×1 at 0.1678 0.4834 0.3338; neighbours 5 F at 1.84–2.05 Å, 1 O at 1.86 Å
V ×1 at 0.7166 0.7103 0.1990; neighbours 5 F at 1.91–2.02 Å, 1 O at 1.91 Å
O ×1 at 0.9243 0.3822 0.8777; neighbours 2 V at 1.83–1.88 Å, 1 Li at 1.91 Å
O ×1 at 0.8258 0.5772 0.4126; neighbours 3 V at 1.86–2.04 Å
F ×1 at 0.6421 0.8126 0.9685; neighbours 2 Li at 1.87–1.93 Å, 1 V at 1.94 Å
F ×1 at 0.4375 0.5629 0.7808; neighbours 1 Li at 1.87 Å, 2 V at 2.00–2.02 Å
F ×1 at 0.9005 0.8011 0.6286; neighbours 1 Li at 1.81 Å, 1 V at 1.86 Å
F ×1 at 0.6540 0.2370 0.7079; neighbours 1 Li at 1.91 Å, 2 V at 2.04–2.06 Å
F ×1 at 0.1832 0.0136 0.8142; neighbours 2 Li at 1.83–1.90 Å, 1 V at 1.92 Å
F ×1 at 0.1992 0.4201 0.5777; neighbours 3 V at 1.99–2.08 Å
F ×1 at 0.8278 0.9836 0.1800; neighbours 2 Li at 1.89 Å, 1 V at 1.91 Å
F ×1 at 0.3331 0.7607 0.2961; neighbours 1 Li at 1.90 Å, 2 V at 2.00 Å
F ×1 at 0.1072 0.2016 0.3719; neighbours 1 Li at 1.79 Å, 1 V at 1.84 Å
F ×1 at 0.5562 0.4417 0.2191; neighbours 1 Li at 1.94 Å, 2 V at 1.99–2.05 Å
F ×1 at 0.0855 0.6171 0.1001; neighbours 1 Li at 1.87 Å, 2 V at 2.00–2.02 Å
F ×1 at 0.3524 0.1809 0.0480; neighbours 2 Li at 1.86 Å, 1 V at 1.95 Å
Volume 132.7 Å³ per formula unit, formation energy -33.45 eV per formula unit

Li2VO2F
Space group Cm (No. 8), 24 atoms in the conventional cell
Cell: a = 9.219 Å, b = 4.055 Å, c = 5.745 Å, β = 110.00 °
Li ×2 at 0.1666 0.5000 0.8359; neighbours 4 O at 2.03–2.06 Å, 2 F at 2.05–2.07 Å
Li ×2 at 0.1626 0.5000 0.3319; neighbours 4 O at 2.03–2.08 Å, 2 F at 2.13–2.21 Å
Li ×2 at 0.0006 0.0000 0.4981; neighbours 3 F at 1.95–2.03 Å, 3 O at 2.01–2.11 Å
Li ×2 at 0.3350 0.0000 0.1659; neighbours 3 F at 1.95–2.03 Å, 3 O at 2.01–2.10 Å
V ×2 at 0.0179 0.0000 0.9987; neighbours 5 O at 1.89–2.04 Å, 1 F at 2.11 Å
V ×2 at 0.3201 0.0000 0.6662; neighbours 5 O at 1.95–2.03 Å, 1 F at 2.09 Å
O ×2 at 0.1644 0.0000 0.8354; neighbours 2 V at 1.89–1.99 Å, 4 Li at 2.01–2.03 Å
O ×2 at 0.1658 0.0000 0.3353; neighbours 2 V at 1.95 Å, 4 Li at 2.03–2.10 Å
O ×2 at 0.3362 0.5000 0.6786; neighbours 3 V at 2.02 Å, 3 Li at 2.06–2.11 Å
O ×2 at 0.4958 0.0000 0.9900; neighbours 3 V at 2.01–2.04 Å, 3 Li at 2.04–2.06 Å
F ×2 at 0.4882 0.0000 0.4983; neighbours 5 Li at 1.95–2.13 Å, 1 V at 2.09 Å
F ×2 at 0.3466 0.5000 0.1656; neighbours 5 Li at 1.95–2.21 Å, 1 V at 2.11 Å
Volume 50.5 Å³ per formula unit, formation energy -16.13 eV per formula unit

LiV2OF5
Space group P1 (No. 1), 27 atoms in the conventional cell
Cell: a = 4.478 Å, b = 8.499 Å, c = 8.510 Å, α = 60.08 °, β = 89.26 °, γ = 88.58 °
Li ×1 at 0.5050 0.3338 0.3325; neighbours 5 F at 1.96–2.02 Å, 1 O at 2.06 Å
Li ×1 at 0.9978 0.0018 0.9985; neighbours 5 F at 1.96–2.01 Å, 1 O at 2.04 Å
Li ×1 at 0.4979 0.6643 0.6660; neighbours 5 F at 1.97–2.01 Å, 1 O at 2.05 Å
V ×1 at 0.9872 0.3513 0.0094; neighbours 1 O at 1.80 Å, 5 F at 1.97–2.06 Å
V ×1 at 0.5131 0.6671 0.0062; neighbours 1 O at 1.81 Å, 5 F at 1.98–2.02 Å
V ×1 at 0.9868 0.6611 0.3542; neighbours 1 O at 1.81 Å, 5 F at 1.97–2.05 Å
V ×1 at 0.5118 0.9869 0.3284; neighbours 1 O at 1.80 Å, 5 F at 1.98–2.03 Å
V ×1 at 0.5128 0.3048 0.6889; neighbours 1 O at 1.80 Å, 5 F at 1.96–2.05 Å
V ×1 at 0.9876 0.0051 0.6617; neighbours 1 O at 1.81 Å, 5 F at 2.00–2.02 Å
O ×1 at 0.7459 0.4639 0.0945; neighbours 2 V at 1.80 Å, 1 Li at 2.06 Å
O ×1 at 0.7361 0.7814 0.4278; neighbours 2 V at 1.80 Å, 1 Li at 2.05 Å
O ×1 at 0.7631 0.1119 0.7619; neighbours 2 V at 1.80 Å, 1 Li at 2.04 Å
F ×1 at 0.7591 0.1192 0.1076; neighbours 1 Li at 1.96 Å, 2 V at 1.98–2.02 Å
F ×1 at 0.2676 0.2229 0.2141; neighbours 2 V at 1.97–2.03 Å, 1 Li at 2.02 Å
F ×1 at 0.7466 0.1086 0.4346; neighbours 1 Li at 1.96 Å, 2 V at 2.00 Å
F ×1 at 0.7716 0.7730 0.1184; neighbours 1 Li at 1.98 Å, 2 V at 1.99 Å
F ×1 at 0.2605 0.5634 0.2265; neighbours 2 V at 1.98–2.05 Å, 1 Li at 2.00 Å
F ×1 at 0.2650 0.2138 0.5564; neighbours 1 Li at 1.97 Å, 2 V at 2.00 Å
F ×1 at 0.2347 0.8859 0.2225; neighbours 1 Li at 1.96 Å, 2 V at 1.99–2.02 Å
F ×1 at 0.7347 0.4377 0.4579; neighbours 2 V at 1.98–2.02 Å, 1 Li at 2.00 Å
F ×1 at 0.2591 0.5397 0.5630; neighbours 2 V at 1.97–2.05 Å, 1 Li at 2.01 Å
F ×1 at 0.2524 0.8948 0.5459; neighbours 2 V at 1.98–2.02 Å, 1 Li at 2.00 Å
F ×1 at 0.2330 0.2307 0.8909; neighbours 2 V at 1.96–2.06 Å, 1 Li at 2.01 Å
F ×1 at 0.7427 0.4374 0.7865; neighbours 1 Li at 1.98 Å, 2 V at 1.99–2.01 Å
F ×1 at 0.7326 0.7850 0.7722; neighbours 2 V at 1.99–2.00 Å, 1 Li at 1.99 Å
F ×1 at 0.2547 0.5669 0.8886; neighbours 1 Li at 1.97 Å, 2 V at 2.00 Å
F ×1 at 0.2406 0.8878 0.8849; neighbours 1 Li at 1.98 Å, 2 V at 2.00–2.02 Å
Volume 93.5 Å³ per formula unit, formation energy -27.40 eV per formula unit

Li2VOF4
Space group P2_1 (No. 4), 16 atoms in the conventional cell
Cell: a = 3.735 Å, b = 9.842 Å, c = 5.133 Å, β = 110.34 °
Li ×2 at 0.1439 0.9250 0.2791; neighbours 5 F at 1.84–2.09 Å
Li ×2 at 0.1707 0.2549 0.3723; neighbours 5 F at 1.85–2.22 Å, 1 O at 2.45 Å
V ×2 at 0.2034 0.5589 0.2614; neighbours 2 O at 1.62–2.13 Å, 4 F at 1.88–1.98 Å
O ×2 at 0.6503 0.5669 0.2930; neighbours 2 V at 1.62–2.13 Å, 1 Li at 2.45 Å
F ×2 at 0.0494 0.1195 0.1049; neighbours 2 Li at 1.85–2.09 Å, 1 V at 1.88 Å
F ×2 at 0.0564 0.3871 0.0950; neighbours 2 Li at 1.84–1.86 Å, 1 V at 1.89 Å
F ×2 at 0.7042 0.9511 0.4023; neighbours 1 V at 1.95 Å, 3 Li at 1.97–2.22 Å
F ×2 at 0.2247 0.7366 0.4458; neighbours 1 V at 1.98 Å, 3 Li at 2.01–2.13 Å
Volume 88.4 Å³ per formula unit, formation energy -24.16 eV per formula unit